# Crystal structures (calculated, from a machine-learned potential, ±1.2 kcal/mol per atom)

RbAuS
Space group Cmcm (No. 63), 12 atoms in the conventional cell
Cell: a = 6.537 Å, b = 8.116 Å, c = 6.469 Å
Rb ×4 at 0.5000 0.8748 0.7500
Au ×4 at 0.5000 0.5000 0.5000
S ×4 at 0.5000 0.2962 0.7500
Volume 85.8 Å³ per formula unit, formation energy -54 kcal/mol

---

Rb4Au6S5
Space group P-62c (No. 190), 30 atoms in the conventional cell
Cell: a = 9.878 Å, c = 9.871 Å
Rb ×6 at 0.4202 0.0703 0.7500
Rb ×2 at 0.0000 0.0000 0.5000
Au ×12 at 0.8308 0.5470 0.0899
S ×6 at 0.7378 0.9664 0.7500
S ×4 at 0.3333 0.6667 0.0435
Volume 417.0 Å³ per formula unit, formation energy -221 kcal/mol

---

Rb2AuSbS4
Space group Pbcm (No. 57), 32 atoms in the conventional cell
Cell: a = 6.694 Å, b = 19.977 Å, c = 7.121 Å
Rb ×4 at 0.7996 0.5124 0.7500
Rb ×4 at 0.4082 0.1702 0.2500
Sb ×4 at 0.2917 0.6099 0.7500
Au ×4 at 0.1023 0.7500 0.0000
S ×8 at 0.1037 0.8643 0.5209
S ×4 at 0.3020 0.0056 0.2500
S ×4 at 0.5960 0.8371 0.2500
Volume 238.1 Å³ per formula unit, formation energy -139 kcal/mol

---

Rb3Au3Sb2
Space group R-3m (No. 166), 24 atoms in the conventional cell
Cell: a = 6.380 Å, c = 21.649 Å
Rb ×3 at 0.6667 0.3333 0.8333
Rb ×6 at 0.0000 0.0000 0.9190
Sb ×6 at 0.3333 0.6667 0.9119
Au ×9 at 0.8333 0.1667 0.6667
Volume 254.4 Å³ per formula unit, formation energy -80 kcal/mol

---

Rb3AuSn4
Space group Pmmn (No. 59), 16 atoms in the conventional cell, origin choice 2
Cell: a = 7.068 Å, b = 13.000 Å, c = 6.530 Å
Rb ×2 at 0.7500 0.7500 0.5529
Rb ×4 at 0.7500 0.9930 0.1712
Sn ×4 at 0.5299 0.2500 0.9631
Sn ×4 at 0.7500 0.1314 0.6683
Au ×2 at 0.7500 0.2500 0.3158
Volume 300.0 Å³ per formula unit, formation energy -61 kcal/mol

---

RbAuTe
Space group P6_3/mmc (No. 194), 6 atoms in the conventional cell
Cell: a = 4.675 Å, c = 10.206 Å
Rb ×2 at 0.0000 0.0000 0.0000
Te ×2 at 0.3333 0.6667 0.7500
Au ×2 at 0.3333 0.6667 0.2500
Volume 96.6 Å³ per formula unit, formation energy -47 kcal/mol

---

RbAuTe
Space group Pmma (No. 51), 6 atoms in the conventional cell
Cell: a = 5.821 Å, b = 4.996 Å, c = 7.195 Å
Rb ×2 at 0.7500 0.0000 0.2048
Te ×2 at 0.7500 0.5000 0.8007
Au ×2 at 0.0000 0.5000 0.5000
Volume 104.6 Å³ per formula unit, formation energy -47 kcal/mol

---

RbUAuTe3
Space group Cmcm (No. 63), 24 atoms in the conventional cell
Cell: a = 4.347 Å, b = 16.002 Å, c = 11.251 Å
Rb ×4 at 0.5000 0.2534 0.2500
U ×4 at 0.0000 0.0000 0.0000
Te ×8 at 0.0000 0.3689 0.0484
Te ×4 at 0.0000 0.0726 0.2500
Au ×4 at 0.0000 0.4639 0.2500
Volume 195.6 Å³ per formula unit, formation energy -130 kcal/mol